# Crystal structures (calculated, ±0.07 eV per atom)

Li6MgCl8
Space group Fm-3m (No. 225), 60 atoms in the conventional cell
Cell: a = 10.160 Å
Li ×24 at 0.5000 0.2500 0.2500; neighbours 6 Cl at 2.54 Å
Mg ×4 at 0.5000 0.5000 0.5000; neighbours 6 Cl at 2.47 Å
Cl ×8 at 0.2500 0.2500 0.7500; neighbours 6 Li at 2.54 Å
Cl ×24 at 0.2432 0.5000 0.0000; neighbours 1 Mg at 2.47 Å, 4 Li at 2.54 Å
Volume 262.2 Å³ per formula unit, formation energy −32.19 eV per formula unit

Li4Mn5NbO12
Space group P-1 (No. 2), 22 atoms in the conventional cell
Cell: a = 5.097 Å, b = 5.165 Å, c = 10.407 Å, α = 96.30 °, β = 94.01 °, γ = 116.15 °
Li ×2 at 0.9294 0.5687 0.7088; neighbours 4 O at 1.91–2.13 Å
Li ×2 at 0.4193 0.0744 0.2892; neighbours 4 O at 1.89–2.04 Å
Mn ×2 at 0.1717 0.8443 0.5001; neighbours 6 O at 1.87–2.37 Å
Mn ×2 at 0.6656 0.3355 0.0001; neighbours 6 O at 1.92–2.26 Å
Mn ×1 at 0.5000 0.5000 0.5000; neighbours 6 O at 1.94–2.15 Å
Nb ×1 at 0.0000 0.0000 0.0000; neighbours 6 O at 1.96–2.02 Å
O ×2 at 0.8535 0.8521 0.5938; neighbours 3 Mn at 1.96–2.00 Å, 2 Li at 2.04–2.13 Å
O ×2 at 0.6945 0.6982 0.0887; neighbours 2 Mn at 1.92 Å, 1 Nb at 2.02 Å
O ×2 at 0.9949 0.3392 0.1051; neighbours 1 Li at 1.91 Å, 2 Mn at 1.93–2.26 Å, 1 Nb at 1.97 Å
O ×2 at 0.6633 0.9995 0.8960; neighbours 1 Li at 1.90 Å, 2 Mn at 1.94–2.25 Å, 1 Nb at 1.96 Å
O ×2 at 0.7597 0.4109 0.3959; neighbours 3 Mn at 1.92–2.37 Å, 2 Li at 1.96–1.98 Å
O ×2 at 0.5896 0.2194 0.6145; neighbours 3 Mn at 1.87–2.28 Å, 2 Li at 1.89–1.96 Å
Volume 242.3 Å³ per formula unit, formation energy −48.38 eV per formula unit

MgTaN2
Space group P4/mmm (No. 123), 4 atoms in the conventional cell
Cell: a = 3.081 Å, c = 4.256 Å
Mg ×1 at 0.5000 0.5000 0.0000; neighbours 6 N at 2.13–2.18 Å
Ta ×1 at 0.0000 0.0000 0.5000; neighbours 6 N at 2.13–2.18 Å
N ×1 at 0.5000 0.5000 0.5000; neighbours 2 Mg at 2.13 Å, 4 Ta at 2.18 Å
N ×1 at 0.0000 0.0000 0.0000; neighbours 2 Ta at 2.13 Å, 4 Mg at 2.18 Å
Volume 40.4 Å³ per formula unit, formation energy −4.73 eV per formula unit

Ho2Rh3Ge5
Space group C2/c (No. 15), 40 atoms in the conventional cell
Cell: a = 11.250 Å, b = 12.013 Å, c = 5.796 Å, β = 118.45 °
Ho ×8 at 0.7302 0.3619 0.2345; neighbours 10 Ge at 2.98–3.33 Å, 7 Rh at 3.12–3.62 Å, 4 Ho at 3.95–4.40 Å
Ge ×4 at 0.0000 0.9884 0.2500; neighbours 4 Rh at 2.44–2.47 Å, 4 Ho at 3.04–3.30 Å
Ge ×4 at 0.0000 0.2922 0.2500; neighbours 3 Rh at 2.39–2.48 Å, 2 Ge at 2.64 Å, 4 Ho at 3.11–3.33 Å
Ge ×4 at 0.0000 0.7219 0.2500; neighbours 3 Rh at 2.51–2.69 Å, 2 Ge at 2.65 Å, 4 Ho at 3.13–3.24 Å
Ge ×8 at 0.1697 0.5955 0.1703; neighbours 3 Rh at 2.37–2.53 Å, 2 Ge at 2.64 Å, 4 Ho at 2.98–3.26 Å
Rh ×8 at 0.9025 0.8574 0.8763; neighbours 5 Ge at 2.37–2.51 Å, 5 Ho at 3.12–3.62 Å, 1 Rh at 3.16 Å
Rh ×4 at 0.0000 0.5017 0.7500; neighbours 6 Ge at 2.46–2.69 Å, 2 Rh at 2.90 Å, 4 Ho at 3.41–3.51 Å
Volume 172.2 Å³ per formula unit, formation energy −8.49 eV per formula unit

NaSrDySeO6
Space group F-43m (No. 216), 40 atoms in the conventional cell
Cell: a = 7.928 Å
Na ×4 at 0.7500 0.2500 0.2500; neighbours 12 O at 2.81 Å
Sr ×4 at 0.2500 0.2500 0.2500; neighbours 12 O at 2.81 Å
Dy ×4 at 0.0000 0.5000 0.0000; neighbours 6 O at 2.18 Å
Se ×4 at 0.0000 0.0000 0.0000; neighbours 6 O at 1.78 Å
O ×24 at 0.7756 0.5000 0.5000; neighbours 1 Se at 1.78 Å, 1 Dy at 2.18 Å, 2 Na at 2.81 Å, 2 Sr at 2.81 Å
Volume 124.6 Å³ per formula unit, formation energy −23.19 eV per formula unit

Pm3Np
Space group P6_3/mmc (No. 194), 8 atoms in the conventional cell
Cell: a = 7.069 Å, c = 5.701 Å
Pm ×6 at 0.1694 0.3387 0.2500; neighbours 12 Pm at 3.48–4.95 Å, 4 Np at 3.49–3.53 Å
Np ×2 at 0.3333 0.6667 0.7500; neighbours 12 Pm at 3.49–3.53 Å
Volume 123.4 Å³ per formula unit, formation energy 0.75 eV per formula unit

SbAs3S4F6
Space group Pbcm (No. 57), 56 atoms in the conventional cell
Cell: a = 5.877 Å, b = 20.469 Å, c = 9.502 Å
Sb ×4 at 0.4866 0.8390 0.2500; neighbours 6 F at 1.88–1.89 Å
As ×4 at 0.9331 0.9895 0.7500; neighbours 3 S at 2.24–2.27 Å
As ×8 at 0.0125 0.3281 0.6192; neighbours 2 S at 2.19–2.37 Å, 1 As at 2.49 Å
S ×4 at 0.6929 0.3640 0.7500; neighbours 1 S at 2.03 Å, 2 As at 2.37 Å
S ×4 at 0.6925 0.0369 0.2500; neighbours 1 S at 2.03 Å, 1 As at 2.27 Å
S ×8 at 0.8418 0.5761 0.0703; neighbours 2 As at 2.19–2.24 Å
F ×8 at 0.3354 0.8866 0.3904; neighbours 1 Sb at 1.88 Å
F ×4 at 0.7255 0.9002 0.2500; neighbours 1 Sb at 1.88 Å
F ×8 at 0.6392 0.7096 0.6115; neighbours 1 Sb at 1.88 Å
F ×4 at 0.2479 0.7231 0.7500; neighbours 1 Sb at 1.89 Å
Volume 285.8 Å³ per formula unit, formation energy −18.67 eV per formula unit

PuH8S2O12
Space group Pnma (No. 62), 92 atoms in the conventional cell
Cell: a = 14.533 Å, b = 11.031 Å, c = 5.591 Å
Pu ×4 at 0.8290 0.2500 0.1218; neighbours 8 O at 2.29–2.37 Å
H ×8 at 0.0966 0.9466 0.2001; neighbours 1 O at 0.98 Å
H ×8 at 0.0085 0.8753 0.1279; neighbours 1 O at 0.98 Å
H ×8 at 0.9867 0.8209 0.6523; neighbours 1 O at 0.98 Å
H ×8 at 0.3260 0.8202 0.5477; neighbours 1 O at 0.98 Å
S ×8 at 0.3495 0.9463 0.1202; neighbours 4 O at 1.46–1.49 Å
O ×8 at 0.0757 0.8752 0.1126; neighbours 2 H at 0.98 Å, 1 Pu at 2.35 Å
O ×4 at 0.6998 0.2500 0.3696; neighbours 2 H at 0.98 Å, 1 Pu at 2.33 Å
O ×4 at 0.9755 0.2500 0.3078; neighbours 2 H at 0.98 Å, 1 Pu at 2.37 Å
O ×8 at 0.3938 0.8989 0.3347; neighbours 1 S at 1.46 Å
O ×8 at 0.4059 0.9299 0.9068; neighbours 1 S at 1.46 Å
O ×8 at 0.1697 0.9224 0.6464; neighbours 1 S at 1.48 Å, 1 Pu at 2.30 Å
O ×8 at 0.2595 0.8839 0.0914; neighbours 1 S at 1.49 Å, 1 Pu at 2.29 Å
Volume 224.1 Å³ per formula unit, formation energy −37.02 eV per formula unit